Polymorphs of BaMoP2O8 (computed, ±1.9 kcal/mol)

a) C2/m, 166.3 Å³ per formula unit, relative energy 0.0 kcal/mol; a = 8.125 Å, b = 5.280 Å, c = 7.786 Å, β = 95.1 °
   Ba (0.000, 0.000, 0.500): 10 O at 2.76–3.13 Å
   Mo (0.000, 0.000, 0.000): 6 O at 1.94–2.04 Å
   P (0.627, 0.000, 0.789): 4 O at 1.51–1.54 Å
   O (0.479, 0.761, 0.190): 1 P at 1.54 Å, 1 Mo at 2.04 Å, 1 Ba at 2.77 Å
   O (0.313, 0.000, 0.388): 1 P at 1.51 Å, 3 Ba at 2.76–3.13 Å
   O (0.763, 0.000, 0.941): 1 P at 1.54 Å, 1 Mo at 1.94 Å

b) P-1, 166.5 Å³ per formula unit, relative energy 0.0 kcal/mol; a = 4.842 Å, b = 4.852 Å, c = 7.795 Å, α = 85.6 °, β = 85.9 °, γ = 65.9 °
   Ba (0.000, 0.000, 0.000): 10 O at 2.76–3.14 Å
   Mo (0.000, 0.000, 0.500): 6 O at 1.94–2.05 Å
   P (0.372, 0.373, 0.289): 4 O at 1.51–1.55 Å
   O (0.756, 0.283, 0.690): 1 P at 1.54 Å, 1 Mo at 2.05 Å, 1 Ba at 2.77 Å
   O (0.688, 0.686, 0.888): 1 P at 1.51 Å, 3 Ba at 2.76–3.14 Å
   O (0.234, 0.240, 0.441): 1 P at 1.54 Å, 1 Mo at 1.94 Å
   O (0.718, 0.235, 0.311): 1 P at 1.55 Å, 1 Mo at 2.02 Å, 1 Ba at 2.78 Å